Relaxed crystal structures (computed, ±0.03 eV per atom)

### CaMg6AlO8
Space group Amm2 (No. 38), 32 atoms in the conventional cell
Cell: a = 8.380 Å, b = 6.275 Å, c = 6.237 Å
Ca ×2 at 0.5000 0.0000 0.0037
Mg ×2 at 0.0000 0.0000 0.5068
Mg ×2 at 0.5000 0.0000 0.5019
Mg ×8 at 0.2437 0.2473 0.7526
Al ×2 at 0.0000 0.0000 0.0284
O ×4 at 0.2278 0.0000 0.9992
O ×4 at 0.2500 0.0000 0.5016
O ×4 at 0.0000 0.2778 0.7211
O ×4 at 0.5000 0.7488 0.2523
Volume 164.0 Å³ per formula unit, formation energy -45.91 eV per formula unit

### Ca10Mg7Al6Si17O60
Space group P1 (No. 1), 100 atoms in the conventional cell
Cell: a = 5.244 Å, b = 6.528 Å, c = 32.031 Å, α = 86.44 °, β = 87.66 °, γ = 78.27 °
Ca: neighbours 8 O at 2.30–2.75 Å
Mg: neighbours 6 O at 2.00–2.15 Å
Al: neighbours 4 to 6 O at 1.69–2.08 Å
Si: neighbours 4 O at 1.58–1.69 Å
O: neighbours 0 to 2 Si at 1.58–1.69 Å, 1 to 2 Ca at 2.30–2.75 Å, 0 to 2 Mg at 2.00–2.15 Å, 0 to 3 Al at 1.69–2.08 Å
Volume 1071.0 Å³ per formula unit, formation energy -337.09 eV per formula unit

### Ca6Mg5Al2Si11O36
Space group P1 (No. 1), 60 atoms in the conventional cell
Cell: a = 6.547 Å, b = 6.551 Å, c = 15.735 Å, α = 78.36 °, β = 78.16 °, γ = 84.64 °
Ca ×1 at 0.6994 0.3011 0.0815
Ca ×1 at 0.3063 0.7026 0.2495
Ca ×1 at 0.6969 0.3043 0.4167
Ca ×1 at 0.2979 0.6969 0.5851
Ca ×1 at 0.6961 0.3068 0.7502
Ca ×1 at 0.3086 0.6984 0.9152
Mg ×1 at 0.0949 0.9079 0.0835
Mg ×1 at 0.9100 0.0931 0.2500
Mg ×1 at 0.0910 0.9112 0.4169
Mg ×1 at 0.9069 0.0928 0.5838
Mg ×1 at 0.0873 0.9086 0.7519
Al ×1 at 0.9102 0.0841 0.9173
Al ×1 at 0.8132 0.6102 0.9070
Si ×1 at 0.1940 0.3798 0.0901
Si ×1 at 0.6215 0.8027 0.0739
Si ×1 at 0.3815 0.1948 0.2565
Si ×1 at 0.8088 0.6229 0.2431
Si ×1 at 0.1924 0.3823 0.4232
Si ×1 at 0.6196 0.8086 0.4099
Si ×1 at 0.3762 0.1931 0.5907
Si ×1 at 0.8044 0.6223 0.5756
Si ×1 at 0.1905 0.3757 0.7604
Si ×1 at 0.6168 0.8076 0.7416
Si ×1 at 0.3846 0.1895 0.9247
O ×1 at 0.3715 0.3293 0.0019
O ×1 at 0.1123 0.6125 0.0589
O ×1 at 0.0288 0.2023 0.1194
O ×1 at 0.8040 0.9688 0.0395
O ×1 at 0.3924 0.8987 0.1049
O ×1 at 0.3330 0.3716 0.1684
O ×1 at 0.6691 0.6371 0.1652
O ×1 at 0.6143 0.1110 0.2257
O ×1 at 0.2040 0.0299 0.2864
O ×1 at 0.9756 0.7988 0.2135
O ×1 at 0.8903 0.3896 0.2734
O ×1 at 0.3716 0.3338 0.3351
O ×1 at 0.6297 0.6709 0.3311
O ×1 at 0.1115 0.6154 0.3925
O ×1 at 0.0264 0.2058 0.4529
O ×1 at 0.7964 0.9743 0.3807
O ×1 at 0.3866 0.8904 0.4418
O ×1 at 0.3296 0.3712 0.5024
O ×1 at 0.6697 0.6274 0.4964
O ×1 at 0.6109 0.1152 0.5603
O ×1 at 0.1997 0.0271 0.6203
O ×1 at 0.9708 0.7985 0.5472
O ×1 at 0.8890 0.3908 0.6085
O ×1 at 0.3598 0.3327 0.6696
O ×1 at 0.6203 0.6758 0.6604
O ×1 at 0.1061 0.6091 0.7333
O ×1 at 0.0221 0.1984 0.7933
O ×1 at 0.7953 0.9735 0.7135
O ×1 at 0.3858 0.8989 0.7725
O ×1 at 0.3397 0.3605 0.8352
O ×1 at 0.6617 0.6229 0.8247
O ×1 at 0.6217 0.1052 0.8963
O ×1 at 0.2001 0.0297 0.9512
O ×1 at 0.9726 0.8203 0.8833
O ×1 at 0.8950 0.3522 0.9393
O ×1 at 0.6239 0.6529 0.0028
Volume 645.9 Å³ per formula unit, formation energy -201.62 eV per formula unit

Relaxed crystal structures (±3 kJ/mol per atom)

### Ca2MgAl2Si3O14
Space group C2/m (No. 12), 88 atoms in the conventional cell
Cell: a = 19.753 Å, b = 6.027 Å, c = 8.354 Å, β = 98.39 °
Ca ×4 at 0.6465 0.0000 0.6899; neighbours 8 O at 2.29–3.13 Å
Ca ×4 at 0.8450 0.0000 0.7488; neighbours 7 O at 2.23–2.55 Å
Mg ×4 at 0.7500 0.7500 0.0000; neighbours 6 O at 1.96–2.12 Å
Al ×8 at 0.9935 0.7454 0.7706; neighbours 6 O at 1.82–2.04 Å
Si ×4 at 0.8996 0.5000 0.9558; neighbours 4 O at 1.62–1.65 Å
Si ×4 at 0.9179 0.0000 0.4362; neighbours 4 O at 1.60–1.67 Å
Si ×4 at 0.7627 0.0000 0.3352; neighbours 4 O at 1.60–1.66 Å
O ×8 at 0.9122 0.7135 0.8470; neighbours 1 Si at 1.62 Å, 1 Al at 1.82 Å, 1 Ca at 2.26 Å
O ×4 at 0.6736 0.0000 0.9760; neighbours 1 Si at 1.63 Å, 2 Mg at 2.12 Å, 1 Ca at 2.37 Å
O ×4 at 0.9838 0.0000 0.0770; neighbours 1 O at 1.52 Å, 2 Al at 2.00 Å
O ×4 at 0.6992 0.0000 0.4460; neighbours 1 Si at 1.66 Å, 1 Ca at 2.42 Å
O ×8 at 0.7439 0.7371 0.7514; neighbours 1 Si at 1.60 Å, 1 Mg at 2.06 Å, 2 Ca at 2.49–2.55 Å
O ×4 at 0.9598 0.5000 0.6270; neighbours 2 Al at 1.96 Å, 1 Ca at 3.13 Å
O ×8 at 0.5688 0.7162 0.6660; neighbours 1 Si at 1.60 Å, 1 Al at 1.85 Å, 1 Ca at 2.29 Å
O ×4 at 0.9521 0.0000 0.6274; neighbours 1 Si at 1.64 Å, 2 Al at 2.04 Å, 1 Ca at 2.48 Å
O ×4 at 0.8355 0.0000 0.4612; neighbours 2 Si at 1.65–1.67 Å, 1 Ca at 2.38 Å
O ×4 at 0.5409 0.0000 0.8831; neighbours 1 Si at 1.65 Å, 2 Al at 1.92 Å, 1 Ca at 2.82 Å
O ×4 at 0.8130 0.0000 0.9945; neighbours 2 Mg at 1.96 Å, 1 Ca at 2.23 Å
Volume 246.0 Å³ per formula unit, formation energy -6038 kJ/mol

### Ca8MgAl6Si5O28
Space group P1 (No. 1), 48 atoms in the conventional cell
Cell: a = 8.114 Å, b = 8.915 Å, c = 9.389 Å, α = 95.63 °, β = 113.05 °, γ = 99.34 °
Ca ×1 at 0.4822 0.1794 0.2349; neighbours 7 O at 2.21–2.96 Å
Ca ×1 at 0.6850 0.5347 0.8774; neighbours 9 O at 2.34–3.15 Å
Ca ×1 at 0.3882 0.1844 0.8494; neighbours 6 O at 2.36–3.09 Å
Ca ×1 at 0.2225 0.3892 0.4402; neighbours 7 O at 2.16–2.92 Å
Ca ×1 at 0.9370 0.2348 0.8878; neighbours 7 O at 2.26–2.62 Å
Ca ×1 at 0.8419 0.8707 0.2136; neighbours 9 O at 2.27–3.12 Å
Ca ×1 at 0.1482 0.6386 0.0968; neighbours 7 O at 2.27–2.86 Å
Ca ×1 at 0.0016 0.7203 0.7132; neighbours 6 O at 2.30–2.79 Å
Mg ×1 at 0.9175 0.2126 0.4878; neighbours 4 O at 1.86–1.96 Å
Al ×1 at 0.6923 0.8680 0.8248; neighbours 4 O at 1.81–1.92 Å
Al ×1 at 0.5207 0.5060 0.1204; neighbours 5 O at 1.77–1.99 Å
Al ×1 at 0.0917 0.9532 0.0229; neighbours 5 O at 1.77–1.99 Å
Al ×1 at 0.2082 0.4691 0.7663; neighbours 4 O at 1.73–1.81 Å
Al ×1 at 0.3202 0.9723 0.4172; neighbours 4 O at 1.72–1.81 Å
Al ×1 at 0.5315 0.5833 0.4315; neighbours 4 O at 1.73–1.81 Å
Si ×1 at 0.7346 0.9127 0.5192; neighbours 4 O at 1.60–1.67 Å
Si ×1 at 0.4575 0.8263 0.0413; neighbours 4 O at 1.58–1.65 Å
Si ×1 at 0.3665 0.7448 0.6045; neighbours 3 O at 1.66–1.70 Å
Si ×1 at 0.5730 0.2879 0.5833; neighbours 4 O at 1.57–1.68 Å
Si ×1 at 0.8229 0.4109 0.1820; neighbours 4 O at 1.59–1.68 Å
O ×1 at 0.2622 0.8901 0.5595; neighbours 1 Si at 1.66 Å, 1 Al at 1.76 Å
O ×1 at 0.7302 0.7240 0.4929; neighbours 1 Si at 1.67 Å, 1 Al at 1.73 Å, 1 Ca at 2.37 Å
O ×1 at 0.0417 0.5002 0.8313; neighbours 1 Al at 1.73 Å, 4 Ca at 2.35–3.15 Å
O ×1 at 0.5507 0.4703 0.5848; neighbours 1 Si at 1.66 Å, 1 Al at 1.81 Å, 2 Ca at 2.41–2.49 Å
O ×1 at 0.8923 0.7781 0.9142; neighbours 2 Al at 1.86–1.92 Å, 4 Ca at 2.42–3.05 Å
O ×1 at 0.4154 0.4583 0.9128; neighbours 2 Al at 1.73–1.77 Å, 2 Ca at 2.34–2.41 Å
O ×1 at 0.9373 0.4249 0.0752; neighbours 1 Si at 1.61 Å, 3 Ca at 2.28–2.57 Å
O ×1 at 0.2061 0.1260 0.9933; neighbours 1 Al at 1.77 Å, 3 Ca at 2.39–2.42 Å
O ×1 at 0.1636 0.2932 0.6437; neighbours 1 Al at 1.75 Å, 1 Mg at 1.92 Å, 2 Ca at 2.35–2.49 Å
O ×1 at 0.3325 0.6460 0.4276; neighbours 1 Si at 1.70 Å, 1 Al at 1.78 Å, 2 Ca at 2.35–2.86 Å
O ×1 at 0.7132 0.2596 0.5115; neighbours 1 Si at 1.57 Å, 1 Mg at 1.86 Å, 1 Ca at 2.48 Å
O ×1 at 0.6190 0.2689 0.7609; neighbours 1 Si at 1.59 Å, 3 Ca at 2.38–2.47 Å
O ×1 at 0.9181 0.0516 0.0725; neighbours 1 O at 1.50 Å, 1 Al at 1.95 Å, 2 Ca at 2.34–2.53 Å
O ×1 at 0.7425 0.0589 0.9393; neighbours 1 O at 1.50 Å, 1 Al at 1.81 Å, 3 Ca at 2.26–3.12 Å
O ×1 at 0.3684 0.1812 0.4541; neighbours 1 Si at 1.68 Å, 1 Al at 1.81 Å, 2 Ca at 2.34–2.56 Å
O ×1 at 0.7690 0.5850 0.1877; neighbours 1 Si at 1.68 Å, 1 Al at 1.85 Å, 2 Ca at 2.48–2.69 Å
O ×1 at 0.5777 0.9840 0.1532; neighbours 1 Si at 1.58 Å, 2 Ca at 2.21–2.41 Å
O ×1 at 0.8748 0.9907 0.4513; neighbours 1 Si at 1.61 Å, 1 Mg at 1.92 Å, 1 Ca at 2.27 Å
O ×1 at 0.9273 0.3524 0.3416; neighbours 1 Si at 1.59 Å, 1 Mg at 1.96 Å, 1 Ca at 2.16 Å
O ×1 at 0.2395 0.8325 0.9509; neighbours 1 Si at 1.65 Å, 1 Al at 1.99 Å, 2 Ca at 2.30–2.50 Å
O ×1 at 0.5318 0.9419 0.4381; neighbours 1 Si at 1.60 Å, 1 Al at 1.72 Å, 1 Ca at 2.96 Å
O ×1 at 0.1622 0.9061 0.2204; neighbours 2 Al at 1.76–1.83 Å, 2 Ca at 2.51–2.54 Å
O ×1 at 0.8203 0.9608 0.7098; neighbours 1 Si at 1.63 Å, 1 Al at 1.92 Å, 2 Ca at 2.62–2.79 Å
O ×1 at 0.4485 0.4412 0.2652; neighbours 2 Al at 1.73–1.79 Å, 2 Ca at 2.40–2.92 Å
O ×1 at 0.5780 0.7752 0.9457; neighbours 1 Si at 1.65 Å, 1 Al at 1.90 Å, 2 Ca at 2.53–2.56 Å
O ×1 at 0.2310 0.6188 0.6547; neighbours 1 Si at 1.67 Å, 1 Al at 1.81 Å, 2 Ca at 2.42–2.70 Å
O ×1 at 0.4498 0.6862 0.1421; neighbours 1 Si at 1.65 Å, 1 Al at 1.81 Å, 2 Ca at 2.27–3.11 Å
O ×1 at 0.6114 0.3141 0.0981; neighbours 1 Si at 1.62 Å, 1 Al at 1.99 Å, 3 Ca at 2.27–3.15 Å
Volume 606.8 Å³ per formula unit, formation energy -14627 kJ/mol

### Ca2MgAl2Si3O12
Space group P-1 (No. 2), 40 atoms in the conventional cell
Cell: a = 6.480 Å, b = 6.521 Å, c = 10.509 Å, α = 78.38 °, β = 77.83 °, γ = 84.26 °
Ca ×2 at 0.6948 0.2971 0.8710; neighbours 8 O at 2.33–2.73 Å
Ca ×2 at 0.6876 0.3095 0.3764; neighbours 8 O at 2.32–2.63 Å
Mg ×2 at 0.0948 0.9057 0.8743; neighbours 6 O at 2.02–2.12 Å
Al ×2 at 0.1856 0.3893 0.3927; neighbours 4 O at 1.72–1.79 Å
Al ×2 at 0.0882 0.9156 0.3787; neighbours 6 O at 1.83–2.05 Å
Si ×2 at 0.1922 0.3762 0.8867; neighbours 4 O at 1.58–1.67 Å
Si ×2 at 0.6221 0.8000 0.8601; neighbours 4 O at 1.59–1.68 Å
Si ×2 at 0.6149 0.8112 0.3618; neighbours 4 O at 1.61–1.66 Å
O ×2 at 0.3773 0.3180 0.7598; neighbours 2 Si at 1.66–1.67 Å, 2 Ca at 2.55–2.60 Å
O ×2 at 0.1107 0.6094 0.8357; neighbours 1 Si at 1.58 Å, 1 Mg at 2.04 Å, 1 Ca at 2.32 Å
O ×2 at 0.0231 0.2007 0.9305; neighbours 1 Si at 1.60 Å, 2 Mg at 2.04–2.10 Å, 1 Ca at 2.33 Å
O ×2 at 0.8056 0.9666 0.8061; neighbours 1 Si at 1.62 Å, 1 Al at 1.94 Å, 1 Mg at 2.12 Å, 1 Ca at 2.39 Å
O ×2 at 0.3906 0.8948 0.9101; neighbours 1 Si at 1.59 Å, 1 Mg at 2.02 Å, 1 Ca at 2.37 Å
O ×2 at 0.3263 0.3685 0.0053; neighbours 2 Si at 1.65–1.68 Å, 2 Ca at 2.56–2.73 Å
O ×2 at 0.3741 0.3476 0.2481; neighbours 1 Si at 1.63 Å, 1 Al at 1.79 Å, 2 Ca at 2.45–2.63 Å
O ×2 at 0.1041 0.6478 0.3468; neighbours 2 Al at 1.72–1.83 Å, 1 Ca at 2.36 Å
O ×2 at 0.0191 0.1807 0.4364; neighbours 3 Al at 1.75–1.93 Å, 1 Ca at 2.39 Å
O ×2 at 0.8000 0.9737 0.3236; neighbours 1 Si at 1.61 Å, 1 Al at 2.05 Å, 1 Mg at 2.06 Å, 1 Ca at 2.37 Å
O ×2 at 0.3772 0.9044 0.4055; neighbours 1 Si at 1.61 Å, 1 Al at 1.94 Å, 1 Ca at 2.41 Å
O ×2 at 0.3424 0.3706 0.5131; neighbours 1 Si at 1.63 Å, 1 Al at 1.76 Å, 2 Ca at 2.43–2.56 Å
Volume 212.2 Å³ per formula unit, formation energy -6564 kJ/mol